Relaxed crystal structure (calculated, machine-learned potential, ±4 kJ/mol per atom)

CsPuP2S7
Space group P2_1/c (No. 14), 44 atoms in the conventional cell
Cell: a = 10.055 Å, b = 12.491 Å, c = 8.992 Å, β = 90.99 °
Cs ×4 at 0.1007 0.6988 0.1344; neighbours 10 S at 3.43–4.52 Å
Pu ×4 at 0.3638 0.1418 0.6037; neighbours 8 S at 2.85–3.03 Å
P ×4 at 0.7608 0.6038 0.5250; neighbours 4 S at 2.00–2.12 Å
P ×4 at 0.3223 0.5341 0.7996; neighbours 4 S at 2.01–2.12 Å
S ×4 at 0.5831 0.8309 0.0763; neighbours 1 P at 2.02 Å, 2 Pu at 2.92–2.94 Å
S ×4 at 0.4868 0.0584 0.3215; neighbours 1 P at 2.02 Å, 2 Pu at 2.99–3.03 Å, 1 Cs at 4.52 Å
S ×4 at 0.6419 0.3113 0.1462; neighbours 1 P at 2.02 Å, 1 Pu at 2.88 Å, 2 Cs at 3.52–3.65 Å
S ×4 at 0.2626 0.9503 0.0735; neighbours 2 P at 2.12 Å, 1 Cs at 3.59 Å
S ×4 at 0.1432 0.0617 0.7868; neighbours 1 P at 2.00 Å, 1 Pu at 2.96 Å, 2 Cs at 3.55–3.94 Å
S ×4 at 0.1516 0.2932 0.6133; neighbours 1 P at 2.00 Å, 1 Pu at 2.85 Å, 2 Cs at 3.43–3.55 Å
S ×4 at 0.1765 0.0274 0.4236; neighbours 1 P at 2.01 Å, 1 Pu at 2.85 Å, 2 Cs at 3.49–3.55 Å
Volume 282.3 Å³ per formula unit, formation energy -1112 kJ/mol